Mixtures of solids and their lowest-energy products at 0 K (calculated)

BaF2 + In: no products of lower energy found
NdCl3 + Mn: no products of lower energy found
2 NiSe + Mo ⟶ 2 Ni + MoSe2   -64 ± 18 kJ/mol
GaF3 + EuF3: no products of lower energy found
Rb2Se + BaSe: no products of lower energy found
3 MnO + 2 Al ⟶ 3 Mn + Al2O3   -503 ± 15 kJ/mol

* * *

RuCl3 + SbCl3: no products of lower energy found

GeSe2 + Pm2Se3: no products of lower energy found

* * *

3 MgBr2 + 2 Ac -> 3 Mg + 2 AcBr3   -305 ± 20 kJ/mol
Lu2O3 + Cu: no products of lower energy found
2 NdI3 + 2 La -> Nd + LaI2 + LaNdI4   -195 ± 19 kJ/mol
PdSe + Ag2Se: no products of lower energy found

* * *

CrF3 + ReF7: no products of lower energy found
4 Rb2Se + 23 Hg → 2 RbHg11 + Rb6HgSe4   -10 ± 30 kcal/mol

* * *

InI3 + SbI3: no products of lower energy found

CaS + CuS: no products of lower energy found

PbF4 + 2 Mn = Pb + 2 MnF2
Formation energies (kJ/mol): PbF4 -902; Mn 0; Pb 0; MnF2 -865.
ΔE = 1×(0) + 2×(-865) − 1×(-902) − 2×(0) = -828 ± 13 kJ/mol

PdF2 + TlF = Pd + TlF3
Formation energies (kJ/mol): PdF2 -360; TlF -326; Pd 0; TlF3 -734.
ΔE = 1×(0) + 1×(-734) − 1×(-360) − 1×(-326) = -48 ± 10 kJ/mol

CO2 + MoO3: no products of lower energy found

Tl2Te + SrTe: no products of lower energy found

3 SnCl4 + 4 Ga = Sn + 4 GaCl2 + 2 SnCl2
Formation energies (kJ/mol): SnCl4 -547.4; Ga 0.0; Sn 0.0; GaCl2 -360.9; SnCl2 -334.0.
ΔE = 1×(0.0) + 4×(-360.9) + 2×(-334.0) − 3×(-547.4) − 4×(0.0) ≈ -469 ± 40 kJ/mol

ErCl3 + UCl6: no products of lower energy found

MgO + Be = Mg + BeO
Formation energies (kJ/mol): MgO -604; Be 0; Mg 0; BeO -611.
ΔE = 1×(0) + 1×(-611) − 1×(-604) − 1×(0) = -7 ± 6 kJ/mol

2 SbCl3 + 3 CsCl = Cs3Sb2Cl9
Formation energies (kJ/mol): SbCl3 -391.0; CsCl -443.9; Cs3Sb2Cl9 -2209.4.
ΔE = 1×(-2209.4) − 2×(-391.0) − 3×(-443.9) ≈ -96 ± 10 kJ/mol

* * *

RuS2 + CeS2: no products of lower energy found
Pm2S3 + Al: no products of lower energy found